# Crystal structures (calculated, ±3 kJ/mol per atom)

### CrSn3P6O24
Space group R3 (No. 146), 102 atoms in the conventional cell
Cell: a = 8.360 Å, c = 21.934 Å
Cr ×3 at 0.0000 0.0000 0.1413; neighbours 6 O at 1.80–1.84 Å
Sn ×3 at 0.6667 0.3333 0.1941; neighbours 6 O at 1.98 Å
Sn ×3 at 0.3333 0.6667 0.3097; neighbours 6 O at 2.02–2.05 Å
Sn ×3 at 0.3333 0.6667 0.0221; neighbours 6 O at 2.00 Å
P ×9 at 0.7165 0.7189 0.2500; neighbours 4 O at 1.51–1.58 Å
P ×9 at 0.6786 0.0551 0.0835; neighbours 4 O at 1.50–1.57 Å
O ×9 at 0.8093 0.5601 0.0308; neighbours 1 P at 1.52 Å, 1 Sn at 2.05 Å
O ×9 at 0.6322 0.5129 0.2429; neighbours 1 P at 1.51 Å, 1 Sn at 1.98 Å
O ×9 at 0.5651 0.7672 0.2591; neighbours 1 P at 1.52 Å, 1 Sn at 2.02 Å
O ×9 at 0.8200 0.8196 0.1896; neighbours 1 P at 1.58 Å, 1 Cr at 1.84 Å
O ×9 at 0.6824 0.1443 0.1432; neighbours 1 P at 1.50 Å, 1 Sn at 1.99 Å
O ×9 at 0.8203 0.9852 0.0923; neighbours 1 P at 1.57 Å, 1 Cr at 1.80 Å
O ×9 at 0.4891 0.8892 0.0736; neighbours 1 P at 1.51 Å, 1 Sn at 2.00 Å
O ×9 at 0.2199 0.0749 0.3016; neighbours 1 P at 1.51 Å, 1 Sn at 2.00 Å
Volume 442.5 Å³ per formula unit, formation energy -7107 kJ/mol
Same arrangement of atoms: Ti3WP6O24, Fe3SbP6O24, WSb3P6O24, CoMn3P6O24

---

### SrCrSnP3O12
Space group R-3 (No. 148), 108 atoms in the conventional cell
Cell: a = 8.295 Å, c = 22.805 Å
Sr ×3 at 0.0000 0.0000 0.0000; neighbours 6 O at 2.64 Å
Sr ×3 at 0.6667 0.3333 0.8333; neighbours 12 O at 2.52–3.29 Å
Cr ×6 at 0.0000 0.0000 0.8493; neighbours 6 O at 1.96–1.98 Å
Sn ×6 at 0.6667 0.3333 0.6855; neighbours 6 O at 1.98–2.04 Å
P ×18 at 0.0455 0.3752 0.9145; neighbours 4 O at 1.51–1.55 Å
O ×18 at 0.7873 0.9849 0.6923; neighbours 1 P at 1.54 Å, 1 Sn at 1.98 Å
O ×18 at 0.1116 0.5152 0.8650; neighbours 1 P at 1.51 Å, 1 Cr at 1.96 Å, 1 Sr at 3.29 Å
O ×18 at 0.0711 0.2077 0.9052; neighbours 1 P at 1.52 Å, 1 Cr at 1.98 Å, 1 Sr at 2.64 Å
O ×18 at 0.8349 0.3050 0.9215; neighbours 1 P at 1.55 Å, 1 Sn at 2.04 Å, 1 Sr at 2.52 Å
Volume 226.5 Å³ per formula unit, formation energy -4569 kJ/mol
Same arrangement of atoms: SrFeSnP3O12

---

### CrSn2V3P6O24
Space group R3 (No. 146), 108 atoms in the conventional cell
Cell: a = 8.280 Å, c = 22.599 Å
V ×3 at 0.0000 0.0000 0.6506; neighbours 6 O at 1.83–2.00 Å
V ×3 at 0.3333 0.6667 0.5188; neighbours 6 O at 1.99 Å
V ×3 at 0.0000 0.0000 0.3516; neighbours 6 O at 1.87–1.94 Å
Cr ×3 at 0.6667 0.3333 0.4854; neighbours 6 O at 1.91–2.03 Å
Sn ×3 at 0.6667 0.3333 0.3495; neighbours 3 O at 2.27 Å
Sn ×3 at 0.0000 0.0000 0.5127; neighbours 6 O at 2.28–2.87 Å
P ×9 at 0.3818 0.0520 0.5821; neighbours 4 O at 1.51–1.56 Å
P ×9 at 0.3321 0.3783 0.4162; neighbours 4 O at 1.50–1.55 Å
O ×9 at 0.8593 0.3360 0.6410; neighbours 1 P at 1.53 Å, 1 V at 1.87 Å
O ×9 at 0.4022 0.8831 0.5717; neighbours 1 P at 1.51 Å, 1 V at 1.99 Å
O ×9 at 0.4449 0.1888 0.5306; neighbours 1 P at 1.52 Å, 1 Cr at 1.91 Å
O ×9 at 0.1717 0.9905 0.5901; neighbours 1 P at 1.56 Å, 1 V at 2.00 Å, 1 Sn at 2.28 Å
O ×9 at 0.2706 0.4463 0.4685; neighbours 1 P at 1.50 Å, 1 V at 1.99 Å
O ×9 at 0.5278 0.3992 0.4249; neighbours 1 P at 1.55 Å, 1 Cr at 2.03 Å, 1 Sn at 2.27 Å
O ×9 at 0.1911 0.1742 0.4050; neighbours 1 P at 1.52 Å, 1 V at 1.94 Å, 1 Sn at 2.87 Å
O ×9 at 0.5131 0.8675 0.3582; neighbours 1 P at 1.55 Å, 1 V at 1.83 Å
Volume 447.3 Å³ per formula unit, formation energy -8344 kJ/mol

---

### Cr2SnV3P6O24
Space group P1 (No. 1), 36 atoms in the conventional cell
Cell: a = 8.354 Å, b = 8.384 Å, c = 8.537 Å, α = 91.16 °, β = 119.24 °, γ = 118.72 °
V ×1 at 0.2897 0.3591 0.6411; neighbours 6 O at 1.92–2.08 Å
V ×1 at 0.7163 0.1411 0.8598; neighbours 6 O at 1.91–2.05 Å
V ×1 at 0.7125 0.6395 0.3594; neighbours 6 O at 1.92–2.09 Å
Cr ×1 at 0.9936 0.0018 0.9962; neighbours 6 O at 2.07–2.34 Å
Cr ×1 at 0.0014 0.5000 0.5008; neighbours 6 O at 2.05–2.11 Å
Sn ×1 at 0.2876 0.8584 0.1425; neighbours 6 O at 1.96–2.07 Å
P ×1 at 0.7950 0.0537 0.5392; neighbours 4 O at 1.51–1.56 Å
P ×1 at 0.2037 0.4512 0.2500; neighbours 4 O at 1.50–1.55 Å
P ×1 at 0.4949 0.7454 0.9488; neighbours 4 O at 1.49–1.57 Å
P ×1 at 0.5075 0.2545 0.0475; neighbours 4 O at 1.49–1.57 Å
P ×1 at 0.7951 0.5425 0.7506; neighbours 4 O at 1.49–1.57 Å
P ×1 at 0.2111 0.9493 0.4674; neighbours 4 O at 1.49–1.56 Å
O ×1 at 0.4285 0.4927 0.3216; neighbours 1 P at 1.50 Å, 1 V at 1.92 Å
O ×1 at 0.5967 0.6789 0.1072; neighbours 1 P at 1.49 Å, 1 V at 2.00 Å
O ×1 at 0.8125 0.8910 0.4925; neighbours 1 P at 1.51 Å, 1 V at 1.93 Å
O ×1 at 0.8308 0.0740 0.7331; neighbours 1 P at 1.52 Å, 1 V at 1.98 Å, 1 Cr at 2.26 Å
O ×1 at 0.5770 0.0227 0.3855; neighbours 1 P at 1.52 Å, 1 Sn at 1.96 Å
O ×1 at 0.9701 0.2523 0.5517; neighbours 1 P at 1.56 Å, 1 Cr at 2.05 Å, 1 V at 2.05 Å
O ×1 at 0.0300 0.2530 0.0926; neighbours 1 P at 1.54 Å, 1 V at 2.04 Å, 1 Cr at 2.07 Å
O ×1 at 0.1607 0.4447 0.4081; neighbours 1 P at 1.55 Å, 1 Cr at 2.05 Å, 1 V at 2.08 Å
O ×1 at 0.6219 0.1776 0.0134; neighbours 1 P at 1.51 Å, 1 V at 1.91 Å
O ×1 at 0.3061 0.5845 0.7482; neighbours 1 P at 1.57 Å, 1 V at 2.00 Å, 1 Cr at 2.10 Å
O ×1 at 0.3205 0.1002 0.0674; neighbours 1 P at 1.57 Å, 1 Sn at 2.07 Å, 1 Cr at 2.17 Å
O ×1 at 0.8218 0.3918 0.8261; neighbours 1 P at 1.49 Å, 1 V at 1.94 Å
O ×1 at 0.1770 0.6064 0.1787; neighbours 1 P at 1.51 Å, 1 Sn at 1.96 Å
O ×1 at 0.6772 0.8990 0.9298; neighbours 1 P at 1.54 Å, 1 V at 2.05 Å, 1 Cr at 2.09 Å
O ×1 at 0.6946 0.4132 0.2504; neighbours 1 P at 1.57 Å, 1 V at 2.00 Å, 1 Cr at 2.11 Å
O ×1 at 0.3712 0.8185 0.9749; neighbours 1 P at 1.52 Å, 1 Sn at 1.96 Å
O ×1 at 0.8419 0.5545 0.5938; neighbours 1 P at 1.56 Å, 1 Cr at 2.05 Å, 1 V at 2.09 Å
O ×1 at 0.9687 0.7473 0.9079; neighbours 1 P at 1.57 Å, 1 Sn at 2.07 Å, 1 Cr at 2.13 Å
O ×1 at 0.0325 0.7478 0.4494; neighbours 1 P at 1.56 Å, 1 V at 2.05 Å, 1 Cr at 2.05 Å
O ×1 at 0.4297 0.9864 0.6184; neighbours 1 P at 1.49 Å, 1 V at 1.94 Å
O ×1 at 0.1674 0.9290 0.2675; neighbours 1 P at 1.55 Å, 1 Sn at 2.02 Å, 1 Cr at 2.34 Å
O ×1 at 0.1819 0.1065 0.5062; neighbours 1 P at 1.51 Å, 1 V at 1.92 Å
O ×1 at 0.3998 0.3231 0.8945; neighbours 1 P at 1.49 Å, 1 V at 1.99 Å
O ×1 at 0.5730 0.5083 0.6777; neighbours 1 P at 1.51 Å, 1 V at 1.92 Å
Volume 431.4 Å³ per formula unit, formation energy -8497 kJ/mol

---

### SrCrP2O7
Space group P2_1/c (No. 14), 44 atoms in the conventional cell
Cell: a = 5.388 Å, b = 8.282 Å, c = 13.576 Å, β = 113.03 °
Sr ×4 at 0.0079 0.6593 0.2217; neighbours 9 O at 2.53–3.23 Å
Cr ×4 at 0.6832 0.6441 0.8894; neighbours 5 O at 1.99–2.33 Å
P ×4 at 0.3292 0.8015 0.5150; neighbours 4 O at 1.50–1.60 Å
P ×4 at 0.5907 0.4620 0.3384; neighbours 4 O at 1.51–1.59 Å
O ×4 at 0.1236 0.8174 0.4022; neighbours 1 P at 1.50 Å, 1 Cr at 2.33 Å, 2 Sr at 2.63–3.23 Å
O ×4 at 0.6193 0.6644 0.0286; neighbours 1 P at 1.53 Å, 1 Cr at 2.06 Å, 1 Sr at 2.64 Å
O ×4 at 0.1875 0.9389 0.2016; neighbours 1 P at 1.51 Å, 2 Sr at 2.53–2.56 Å
O ×4 at 0.3152 0.8844 0.0453; neighbours 2 P at 1.59 Å
O ×4 at 0.5249 0.8639 0.8502; neighbours 1 P at 1.51 Å, 1 Cr at 1.99 Å, 1 Sr at 2.65 Å
O ×4 at 0.2563 0.8996 0.5955; neighbours 1 P at 1.53 Å, 1 Cr at 2.05 Å, 1 Sr at 2.60 Å
O ×4 at 0.6700 0.8774 0.2335; neighbours 1 P at 1.53 Å, 1 Cr at 2.10 Å, 2 Sr at 2.61–2.83 Å
Volume 139.4 Å³ per formula unit, formation energy -2956 kJ/mol

---

### SrCrP2O8
Space group P-1 (No. 2), 24 atoms in the conventional cell
Cell: a = 5.356 Å, b = 6.770 Å, c = 8.978 Å, α = 108.48 °, β = 100.02 °, γ = 98.96 °
Sr ×2 at 0.2813 0.7554 0.0406; neighbours 9 O at 2.38–3.14 Å
Cr ×2 at 0.6459 0.8466 0.5705; neighbours 6 O at 1.79–2.11 Å
P ×2 at 0.3876 0.4587 0.2412; neighbours 4 O at 1.49–1.59 Å
P ×2 at 0.8653 0.0404 0.3073; neighbours 4 O at 1.50–1.58 Å
O ×2 at 0.8725 0.5603 0.8617; neighbours 1 P at 1.49 Å, 2 Sr at 2.38–2.63 Å
O ×2 at 0.6040 0.5244 0.1696; neighbours 1 P at 1.49 Å, 2 Sr at 2.46–2.84 Å
O ×2 at 0.5916 0.7619 0.7355; neighbours 1 P at 1.59 Å, 1 Cr at 1.80 Å, 1 Sr at 3.14 Å
O ×2 at 0.9156 0.0914 0.6901; neighbours 1 P at 1.58 Å, 1 Cr at 1.89 Å, 1 Sr at 2.77 Å
O ×2 at 0.9585 0.7422 0.5753; neighbours 1 P at 1.55 Å, 1 Cr at 1.92 Å
O ×2 at 0.2503 0.9865 0.8642; neighbours 1 P at 1.50 Å, 2 Sr at 2.56–2.65 Å
O ×2 at 0.4197 0.6240 0.4139; neighbours 1 P at 1.56 Å, 1 Cr at 1.79 Å
O ×2 at 0.6409 0.9745 0.3855; neighbours 1 P at 1.57 Å, 2 Cr at 2.10 Å, 1 Sr at 3.10 Å
Volume 148.1 Å³ per formula unit, formation energy -2966 kJ/mol